Relaxed crystal structures (computed, ±0.05 eV/atom)

### HoNiGa2
Space group Cmcm (No. 63), 16 atoms in the conventional cell
Cell: a = 4.112 Å, b = 9.879 Å, c = 6.585 Å
Ho ×4; neighbours 5 Ni at 2.79–3.55 Å, 10 Ga at 2.94–3.23 Å, 4 Ho at 3.60–4.11 Å
Ga ×8; neighbours 3 Ni at 2.49–2.52 Å, 2 Ga at 2.59–2.88 Å, 5 Ho at 2.94–3.23 Å
Ni ×4; neighbours 6 Ga at 2.49–2.52 Å, 5 Ho at 2.79–3.55 Å
Volume 66.9 Å³ per formula unit, formation energy -0.736 eV/atom

---

### HoGaO3
Space group Pnma (No. 62), 20 atoms in the conventional cell
Cell: a = 5.517 Å, b = 7.504 Å, c = 5.232 Å
Ho ×4; neighbours 9 O at 2.23–3.13 Å
Ga ×4; neighbours 6 O at 1.97–2.00 Å
O ×4; neighbours 2 Ga at 1.97 Å, 3 Ho at 2.23–3.13 Å
O ×8; neighbours 2 Ga at 1.98–2.00 Å, 3 Ho at 2.26–2.64 Å
Volume 54.1 Å³ per formula unit, formation energy -3.131 eV/atom

---

### Ho2OsGa
Space group Fm-3m (No. 225), 16 atoms in the conventional cell
Cell: a = 6.869 Å
Ho ×8; neighbours 4 Os at 2.97 Å, 4 Ga at 2.97 Å, 6 Ho at 3.43 Å
Ga ×4; neighbours 8 Ho at 2.97 Å
Os ×4; neighbours 8 Ho at 2.97 Å
Volume 81.0 Å³ per formula unit, formation energy -0.409 eV/atom

---

### HoPdGa2
Space group Cmcm (No. 63), 16 atoms in the conventional cell
Cell: a = 4.353 Å, b = 9.990 Å, c = 6.554 Å
Ho ×4; neighbours 5 Pd at 2.88–3.47 Å, 10 Ga at 2.97–3.32 Å, 4 Ho at 3.71–4.35 Å
Ga ×8; neighbours 2 Ga at 2.59–2.66 Å, 3 Pd at 2.61–2.63 Å, 5 Ho at 2.97–3.32 Å
Pd ×4; neighbours 6 Ga at 2.61–2.63 Å, 5 Ho at 2.88–3.47 Å
Volume 71.2 Å³ per formula unit, formation energy -0.907 eV/atom

---

### Ho2Rh3Ga9
Space group Cmcm (No. 63), 56 atoms in the conventional cell
Cell: a = 12.867 Å, b = 7.472 Å, c = 9.418 Å
Ho ×8; neighbours 11 Ga at 2.97–3.09 Å, 6 Rh at 3.40–3.43 Å, 3 Ho at 4.23–4.34 Å
Ga ×4; neighbours 2 Rh at 2.53 Å, 6 Ga at 2.71–2.73 Å, 2 Ho at 3.04 Å
Ga ×16; neighbours 3 Rh at 2.53–2.59 Å, 5 Ga at 2.71–2.90 Å, 3 Ho at 2.97–3.09 Å
Ga ×8; neighbours 3 Rh at 2.56–2.61 Å, 5 Ga at 2.77–2.82 Å, 2 Ho at 3.01 Å
Ga ×8; neighbours 2 Rh at 2.54 Å, 6 Ga at 2.71–2.77 Å, 2 Ho at 3.02–3.07 Å
Rh ×8; neighbours 8 Ga at 2.53–2.61 Å, 4 Ho at 3.40–3.43 Å
Rh ×4; neighbours 8 Ga at 2.53–2.59 Å, 4 Ho at 3.40 Å
Volume 226.4 Å³ per formula unit, formation energy -0.809 eV/atom

---

### HoRh2Ga
Space group Fm-3m (No. 225), 16 atoms in the conventional cell
Cell: a = 6.359 Å
Ho ×4; neighbours 8 Rh at 2.75 Å, 6 Ga at 3.18 Å, 12 Ho at 4.50 Å
Ga ×4; neighbours 8 Rh at 2.75 Å, 6 Ho at 3.18 Å
Rh ×8; neighbours 4 Ga at 2.75 Å, 4 Ho at 2.75 Å, 6 Rh at 3.18 Å
Volume 64.3 Å³ per formula unit, formation energy -0.888 eV/atom